# Crystal structures (calculated, machine-learned potential, ±6 kJ/mol per atom)

### Ac2ZnIn
Space group Fm-3m (No. 225), 16 atoms in the conventional cell
Cell: a = 7.959 Å
Ac ×8 at 0.2500 0.2500 0.7500; neighbours 4 Zn at 3.45 Å, 4 In at 3.45 Å, 6 Ac at 3.98 Å
Zn ×4 at 0.0000 0.5000 0.5000; neighbours 8 Ac at 3.45 Å
In ×4 at 0.5000 0.0000 0.0000; neighbours 8 Ac at 3.45 Å
Volume 126.0 Å³ per formula unit, formation energy -146 kJ/mol
Same arrangement of atoms: Pm2ZnHg, Ca2PdAu, Eu2HgTl, MgHo2Al

---

### Cs2ZnI4
Space group Pnma (No. 62), 28 atoms in the conventional cell
Cell: a = 10.708 Å, b = 8.174 Å, c = 14.248 Å
Cs ×4 at 0.5247 0.7500 0.1640; neighbours 9 I at 3.75–4.19 Å
Cs ×4 at 0.8720 0.7500 0.9070; neighbours 11 I at 3.91–4.70 Å
Zn ×4 at 0.2656 0.7500 0.9220; neighbours 4 I at 2.60–2.61 Å
I ×4 at 0.5068 0.7500 0.8968; neighbours 1 Zn at 2.61 Å, 5 Cs at 3.81–4.56 Å
I ×4 at 0.1864 0.7500 0.0954; neighbours 1 Zn at 2.61 Å, 5 Cs at 3.75–4.31 Å
I ×8 at 0.1694 0.4911 0.8454; neighbours 1 Zn at 2.60 Å, 5 Cs at 3.82–4.70 Å
Volume 311.8 Å³ per formula unit, formation energy -941 kJ/mol

---

### PbVPO6
Space group P2_1/c (No. 14), 36 atoms in the conventional cell
Cell: a = 5.462 Å, b = 9.831 Å, c = 8.502 Å, β = 90.70 °
V ×4 at 0.3379 0.4107 0.4121; neighbours 6 O at 1.63–2.16 Å
P ×4 at 0.6616 0.6102 0.2143; neighbours 4 O at 1.53–1.55 Å
Pb ×4 at 0.8620 0.3174 0.0716; neighbours 8 O at 2.36–2.99 Å
O ×4 at 0.2587 0.3361 0.6210; neighbours 1 P at 1.55 Å, 1 V at 1.97 Å, 1 Pb at 2.67 Å
O ×4 at 0.5198 0.4739 0.2280; neighbours 1 P at 1.55 Å, 1 V at 1.97 Å, 1 Pb at 2.77 Å
O ×4 at 0.5007 0.2200 0.3628; neighbours 1 P at 1.54 Å, 1 V at 2.12 Å, 1 Pb at 2.66 Å
O ×4 at 0.0770 0.3681 0.3320; neighbours 1 V at 1.63 Å, 2 Pb at 2.54–2.99 Å
O ×4 at 0.6924 0.4285 0.5262; neighbours 2 V at 1.67–2.16 Å, 1 Pb at 2.62 Å
O ×4 at 0.8834 0.5760 0.1142; neighbours 1 P at 1.53 Å, 2 Pb at 2.36–2.57 Å
Volume 114.1 Å³ per formula unit, formation energy -1952 kJ/mol